Bond lengths by coordination number (computed)

bond   neighbours  average length, median (Å)  average length, middle 80% (Å)  crystals  example
Ir–Br  6           2.48                        2.43–3.12                       8         IrOs2Br

* * *

bond,neighbours,"average length, median (Å)","average length, middle 80% (Å)",crystals,example
Sb(V)–Se,4,2.48,2.47–2.48,4,K3SbSe4